Crystal structures (calculated, machine-learned potential, ±0.07 eV/atom)

Y3Th3Mn23
Space group R3m (No. 160), 87 atoms in the conventional cell
Cell: a = 8.779 Å, c = 21.529 Å
Y ×9 at 0.1970 0.3940 0.0978; neighbours 13 Mn at 3.01–3.65 Å, 2 Y at 3.59 Å, 2 Th at 3.59 Å
Th ×9 at 0.4692 0.9384 0.2342; neighbours 13 Mn at 3.04–3.70 Å, 2 Th at 3.58 Å, 2 Y at 3.59 Å
Mn ×3 at 0.6667 0.3333 0.0099; neighbours 9 Mn at 2.57–2.71 Å, 3 Th at 3.13 Å
Mn ×9 at 0.8624 0.4312 0.1076; neighbours 9 Mn at 2.52–2.71 Å, 1 Th at 3.12 Å, 2 Y at 3.12 Å
Mn ×3 at 0.0000 0.0000 0.3230; neighbours 9 Mn at 2.52–2.70 Å, 3 Y at 3.12 Å
Mn ×9 at 0.8041 0.9021 0.2253; neighbours 9 Mn at 2.54–2.71 Å, 2 Th at 3.12 Å, 1 Y at 3.13 Å
Mn ×3 at 0.0000 0.0000 0.0010; neighbours 8 Mn at 2.58–2.62 Å, 3 Y at 3.65 Å, 3 Th at 3.70 Å
Mn ×3 at 0.6667 0.3333 0.2128; neighbours 10 Mn at 2.62–3.00 Å, 3 Th at 3.04 Å
Mn ×9 at 0.3216 0.1608 0.0408; neighbours 10 Mn at 2.59–3.00 Å, 2 Y at 3.02 Å, 1 Th at 3.06 Å
Mn ×3 at 0.0000 0.0000 0.1209; neighbours 10 Mn at 2.58–2.99 Å, 3 Y at 3.04 Å
Mn ×9 at 0.3446 0.1723 0.2934; neighbours 10 Mn at 2.60–3.00 Å, 1 Y at 3.01 Å, 2 Th at 3.05 Å
Mn ×9 at 0.8346 0.6692 0.1654; neighbours 8 Mn at 2.54–2.76 Å, 2 Y at 3.14 Å, 2 Th at 3.17 Å
Mn ×9 at 0.4983 0.9966 0.0017; neighbours 8 Mn at 2.52–2.73 Å, 2 Y at 3.11 Å, 2 Th at 3.20 Å
Volume 479.0 Å³ per formula unit, formation energy -0.018 eV/atom

CaAs2F12
Space group P-4m2 (No. 115), 15 atoms in the conventional cell
Cell: a = 5.326 Å, c = 7.513 Å
Ca ×1 at 0.0000 0.0000 0.5000; neighbours 12 F at 2.54–2.66 Å
As ×2 at 0.0000 0.5000 0.7479; neighbours 6 F at 1.67–1.77 Å
F ×8 at 0.2658 0.2228 0.2689; neighbours 1 As at 1.73 Å, 1 Ca at 2.54 Å
F ×2 at 0.0000 0.5000 0.9703; neighbours 1 As at 1.67 Å
F ×2 at 0.0000 0.5000 0.5123; neighbours 1 As at 1.77 Å, 2 Ca at 2.66 Å
Volume 213.1 Å³ per formula unit, formation energy -2.654 eV/atom

Pb4Zr3TiO12
Space group Pm (No. 6), 20 atoms in the conventional cell
Cell: a = 4.183 Å, b = 11.550 Å, c = 5.780 Å, β = 90.78 °
Zr ×2 at 0.0352 0.2458 0.4738; neighbours 6 O at 2.01–2.20 Å
Zr ×1 at 0.0323 0.5000 0.9701; neighbours 6 O at 2.02–2.19 Å
Ti ×1 at 0.0549 0.0000 0.9761; neighbours 6 O at 1.77–2.42 Å
Pb ×1 at 0.5849 0.5000 0.4220; neighbours 9 O at 2.37–3.05 Å
Pb ×2 at 0.5952 0.7615 0.9359; neighbours 7 O at 2.36–3.08 Å
Pb ×1 at 0.6024 0.0000 0.4437; neighbours 7 O at 2.41–2.83 Å
O ×2 at 0.9830 0.6196 0.2535; neighbours 2 Zr at 2.02–2.15 Å, 3 Pb at 2.38–3.02 Å
O ×2 at 0.9747 0.8800 0.7501; neighbours 1 Ti at 1.93 Å, 1 Zr at 2.18 Å, 2 Pb at 2.36–2.72 Å
O ×2 at 0.9730 0.1165 0.2295; neighbours 1 Ti at 2.02 Å, 1 Zr at 2.07 Å, 2 Pb at 2.41–2.70 Å
O ×2 at 0.9831 0.3636 0.7518; neighbours 2 Zr at 2.03–2.12 Å, 2 Pb at 2.43–2.97 Å
O ×1 at 0.5121 0.5000 0.0149; neighbours 2 Zr at 2.02–2.19 Å, 3 Pb at 2.37–3.08 Å
O ×2 at 0.5129 0.7593 0.5074; neighbours 2 Zr at 2.01–2.20 Å, 3 Pb at 2.50–3.05 Å
O ×1 at 0.4771 0.0000 0.9916; neighbours 2 Ti at 1.77–2.42 Å, 3 Pb at 2.66–2.82 Å
Volume 279.2 Å³ per formula unit, formation energy -2.626 eV/atom

TmFeO3
Space group P6_3cm (No. 185), 30 atoms in the conventional cell
Cell: a = 5.990 Å, c = 11.673 Å
Tm ×4 at 0.3333 0.6667 0.2332; neighbours 7 O at 2.23–2.48 Å
Tm ×2 at 0.0000 0.0000 0.7768; neighbours 7 O at 2.24–2.34 Å
Fe ×6 at 0.0000 0.6658 0.5010; neighbours 5 O at 1.92–2.02 Å
O ×6 at 0.3613 0.3613 0.3369; neighbours 1 Fe at 1.92 Å, 3 Tm at 2.27 Å
O ×6 at 0.3049 0.0000 0.1662; neighbours 1 Fe at 1.94 Å, 3 Tm at 2.23 Å
O ×4 at 0.3333 0.6667 0.5206; neighbours 3 Fe at 2.01 Å, 1 Tm at 2.48 Å
O ×2 at 0.0000 0.0000 0.9773; neighbours 3 Fe at 2.02 Å, 1 Tm at 2.34 Å
Volume 60.4 Å³ per formula unit, formation energy -2.866 eV/atom

ErScRu2
Space group Fm-3m (No. 225), 16 atoms in the conventional cell
Cell: a = 6.527 Å
Er ×4 at 0.0000 0.0000 0.5000; neighbours 8 Ru at 2.83 Å, 6 Sc at 3.26 Å, 12 Er at 4.62 Å
Sc ×4 at 0.0000 0.5000 0.5000; neighbours 8 Ru at 2.83 Å, 6 Er at 3.26 Å
Ru ×8 at 0.7500 0.7500 0.2500; neighbours 4 Sc at 2.83 Å, 4 Er at 2.83 Å, 6 Ru at 3.26 Å
Volume 69.5 Å³ per formula unit, formation energy -0.422 eV/atom

TaO2F
Space group Pm (No. 6), 4 atoms in the conventional cell
Cell: a = 3.822 Å, b = 4.045 Å, c = 3.898 Å, β = 90.06 °
Ta ×1 at 0.9950 0.5000 0.0303; neighbours 4 O at 1.81–2.09 Å, 2 F at 2.03 Å
O ×1 at 0.0020 0.5000 0.4949; neighbours 2 Ta at 1.81–2.09 Å
O ×1 at 0.5008 0.5000 0.9798; neighbours 2 Ta at 1.90–1.94 Å
F ×1 at 0.0021 0.0000 0.9950; neighbours 2 Ta at 2.03 Å
Volume 60.3 Å³ per formula unit, formation energy -3.053 eV/atom

Li3Ni3SiO8
Space group P2/m (No. 10), 15 atoms in the conventional cell
Cell: a = 5.000 Å, b = 5.452 Å, c = 5.075 Å, β = 111.34 °
Li ×1 at 0.0000 0.5000 0.5000; neighbours 6 O at 2.10–2.16 Å
Li ×2 at 0.5000 0.2427 0.5000; neighbours 6 O at 2.05–2.11 Å
Si ×1 at 0.5000 0.0000 0.0000; neighbours 6 O at 1.78–1.82 Å
Ni ×1 at 0.5000 0.5000 0.0000; neighbours 6 O at 1.87–2.08 Å
Ni ×2 at 0.0000 0.2481 0.0000; neighbours 6 O at 1.87–2.11 Å
O ×2 at 0.7384 0.0000 0.8022; neighbours 1 Si at 1.82 Å, 2 Ni at 1.90 Å, 2 Li at 2.05 Å
O ×2 at 0.7756 0.5000 0.7774; neighbours 3 Ni at 1.87–2.08 Å, 3 Li at 2.10 Å
O ×4 at 0.7120 0.2386 0.2164; neighbours 1 Si at 1.78 Å, 2 Ni at 1.87–2.11 Å, 2 Li at 2.08–2.16 Å
Volume 128.9 Å³ per formula unit, formation energy -1.847 eV/atom

CsRu2P2
Space group I4/mmm (No. 139), 10 atoms in the conventional cell
Cell: a = 4.015 Å, c = 13.763 Å
Cs ×2 at 0.0000 0.0000 0.0000; neighbours 8 P at 3.66 Å, 8 Ru at 3.98 Å, 8 Cs at 4.01–5.68 Å
P ×4 at 0.0000 0.0000 0.3320; neighbours 4 Ru at 2.30 Å, 4 Cs at 3.66 Å
Ru ×4 at 0.0000 0.5000 0.2500; neighbours 4 P at 2.30 Å, 4 Ru at 2.84 Å, 4 Cs at 3.98 Å
Volume 110.9 Å³ per formula unit, formation energy -0.591 eV/atom


Crystal structure (±0.03 eV per atom)

### FeTiO3
Space group Pna2_1 (No. 33), 20 atoms in the conventional cell
Cell: a = 5.209 Å, b = 5.119 Å, c = 7.500 Å
Ti ×4; neighbours 6 O at 1.85–2.14 Å
Fe ×4; neighbours 6 O at 2.01–2.25 Å
O ×4; neighbours 2 Ti at 1.85–2.14 Å, 2 Fe at 2.04–2.25 Å
O ×4; neighbours 2 Ti at 1.90–2.06 Å, 2 Fe at 2.01–2.19 Å
O ×4; neighbours 2 Ti at 1.89–2.02 Å, 2 Fe at 2.16–2.23 Å
Volume 50.0 Å³ per formula unit, formation energy -12.63 eV per formula unit